Relaxed crystal structures (computed, machine-learned potential, ±0.05 eV/atom)

### Na3SbF6
Space group Cm (No. 8), 20 atoms in the conventional cell
Cell: a = 7.933 Å, b = 7.371 Å, c = 6.395 Å, β = 125.64 °
Na ×2 at 0.5379 0.0000 0.9101; neighbours 6 F at 2.19–2.63 Å
Na ×4 at 0.6545 0.2416 0.5362; neighbours 5 F at 2.13–2.33 Å
Sb ×2 at 0.0836 0.0000 0.0122; neighbours 5 F at 1.99–2.18 Å
F ×4 at 0.4993 0.3240 0.7157; neighbours 1 Sb at 2.06 Å, 3 Na at 2.20–2.63 Å
F ×2 at 0.2616 0.0000 0.5122; neighbours 3 Na at 2.13–2.19 Å
F ×4 at 0.0167 0.2567 0.1195; neighbours 1 Sb at 2.18 Å, 2 Na at 2.21–2.30 Å
F ×2 at 0.7769 0.0000 0.8239; neighbours 1 Sb at 1.99 Å, 3 Na at 2.26–2.33 Å
Volume 151.9 Å³ per formula unit, formation energy -2.711 eV/atom

---

### LiCa2TeO6
Space group Pc (No. 7), 20 atoms in the conventional cell
Cell: a = 5.459 Å, b = 5.678 Å, c = 9.226 Å, β = 122.99 °
Li ×2 at 0.5428 0.2600 0.0098; neighbours 5 O at 1.95–2.25 Å
Ca ×2 at 0.7054 0.8132 0.2341; neighbours 9 O at 2.37–3.09 Å
Ca ×2 at 0.2765 0.6793 0.7584; neighbours 8 O at 2.33–2.82 Å
Te ×2 at 0.9793 0.2673 0.4872; neighbours 6 O at 1.87–1.96 Å
O ×2 at 0.6634 0.0796 0.4530; neighbours 1 Te at 1.90 Å, 1 Li at 2.19 Å, 3 Ca at 2.33–2.63 Å
O ×2 at 0.3127 0.4463 0.5351; neighbours 1 Te at 1.91 Å, 1 Li at 2.18 Å, 3 Ca at 2.42–2.55 Å
O ×2 at 0.8674 0.2092 0.2595; neighbours 1 Te at 1.87 Å, 1 Li at 2.02 Å, 2 Ca at 2.33–2.38 Å
O ×2 at 0.1517 0.2567 0.7370; neighbours 1 Te at 1.96 Å, 1 Li at 2.25 Å, 3 Ca at 2.45–3.06 Å
O ×2 at 0.7625 0.5437 0.4464; neighbours 1 Te at 1.88 Å, 1 Li at 1.95 Å, 3 Ca at 2.37–2.82 Å
O ×2 at 0.2382 0.9919 0.5796; neighbours 1 Te at 1.96 Å, 3 Ca at 2.35–3.09 Å
Volume 119.9 Å³ per formula unit, formation energy -2.211 eV/atom

---

### Li3Cr4P6O24
Space group P1 (No. 1), 37 atoms in the conventional cell
Cell: a = 6.226 Å, b = 8.419 Å, c = 8.483 Å, α = 91.59 °, β = 106.98 °, γ = 106.79 °
Li ×1 at 0.2306 0.5411 0.5097; neighbours 4 O at 1.95–2.05 Å
Li ×1 at 0.7712 0.4958 0.4619; neighbours 4 O at 1.94–2.06 Å
Li ×1 at 0.4944 0.2643 0.7217; neighbours 5 O at 2.02–2.31 Å
Cr ×1 at 0.8842 0.0464 0.3847; neighbours 6 O at 1.81–2.05 Å
Cr ×1 at 0.3797 0.3651 0.0669; neighbours 6 O at 1.79–2.03 Å
Cr ×1 at 0.1054 0.6143 0.9486; neighbours 6 O at 1.76–2.09 Å
Cr ×1 at 0.6126 0.9307 0.6273; neighbours 6 O at 1.92–2.06 Å
P ×1 at 0.4006 0.1450 0.3682; neighbours 4 O at 1.48–1.57 Å
P ×1 at 0.9978 0.2751 0.7260; neighbours 4 O at 1.52–1.57 Å
P ×1 at 0.8862 0.3436 0.1606; neighbours 4 O at 1.48–1.58 Å
P ×1 at 0.5908 0.6325 0.8502; neighbours 4 O at 1.48–1.58 Å
P ×1 at 0.4979 0.7071 0.2887; neighbours 4 O at 1.52–1.56 Å
P ×1 at 0.1156 0.8444 0.6615; neighbours 4 O at 1.48–1.59 Å
O ×1 at 0.5753 0.0388 0.4099; neighbours 1 P at 1.57 Å, 2 Cr at 1.98–2.06 Å
O ×1 at 0.1651 0.0243 0.3641; neighbours 1 P at 1.51 Å, 1 Cr at 1.87 Å
O ×1 at 0.3744 0.1957 0.1897; neighbours 1 P at 1.56 Å, 1 Cr at 1.79 Å
O ×1 at 0.7793 0.1552 0.7510; neighbours 1 P at 1.52 Å, 1 Cr at 1.97 Å, 1 Li at 2.18 Å
O ×1 at 0.2275 0.2585 0.8531; neighbours 1 P at 1.57 Å, 1 Cr at 1.85 Å, 1 Li at 2.25 Å
O ×1 at 0.8727 0.1654 0.2103; neighbours 1 P at 1.56 Å, 1 Cr at 1.81 Å
O ×1 at 0.5021 0.2993 0.4884; neighbours 1 P at 1.48 Å, 2 Li at 2.02–2.06 Å
O ×1 at 0.6505 0.3313 0.0302; neighbours 1 P at 1.53 Å, 1 Cr at 1.90 Å
O ×1 at 0.0194 0.2447 0.5522; neighbours 1 P at 1.54 Å, 1 Cr at 1.97 Å
O ×1 at 0.0734 0.3967 0.0650; neighbours 1 P at 1.58 Å, 2 Cr at 2.00–2.09 Å
O ×1 at 0.4956 0.5063 0.7015; neighbours 1 P at 1.48 Å, 2 Li at 2.05 Å
O ×1 at 0.9947 0.4565 0.7531; neighbours 1 P at 1.55 Å, 1 Cr at 1.92 Å
O ×1 at 0.5194 0.5310 0.2600; neighbours 1 P at 1.55 Å, 1 Cr at 1.93 Å, 1 Li at 2.05 Å
O ×1 at 0.9544 0.4600 0.3133; neighbours 1 P at 1.48 Å, 2 Li at 1.95–2.00 Å
O ×1 at 0.4236 0.5812 0.9616; neighbours 1 P at 1.58 Å, 2 Cr at 2.03–2.05 Å
O ×1 at 0.4748 0.7256 0.4614; neighbours 1 P at 1.52 Å, 1 Li at 1.98 Å, 1 Cr at 2.00 Å
O ×1 at 0.8325 0.6183 0.9662; neighbours 1 P at 1.58 Å, 1 Cr at 1.76 Å
O ×1 at 0.0513 0.6890 0.5478; neighbours 1 P at 1.48 Å, 2 Li at 1.94–1.97 Å
O ×1 at 0.6284 0.8119 0.8197; neighbours 1 P at 1.50 Å, 1 Cr at 1.93 Å
O ×1 at 0.2884 0.7340 0.1555; neighbours 1 P at 1.53 Å, 1 Cr at 1.86 Å
O ×1 at 0.7315 0.8345 0.2805; neighbours 1 P at 1.56 Å, 1 Cr at 1.82 Å
O ×1 at 0.1300 0.8060 0.8404; neighbours 1 P at 1.54 Å, 1 Cr at 1.87 Å
O ×1 at 0.3465 0.9767 0.6666; neighbours 1 P at 1.53 Å, 1 Cr at 1.92 Å, 1 Li at 2.31 Å
O ×1 at 0.9224 0.9370 0.5994; neighbours 1 P at 1.59 Å, 2 Cr at 2.00–2.05 Å
Volume 404.0 Å³ per formula unit, formation energy -2.343 eV/atom

---

### C2H4ClN3
Space group P2_1/c (No. 14), 80 atoms in the conventional cell
Cell: a = 9.356 Å, b = 8.585 Å, c = 13.723 Å, β = 126.48 °
H ×4 at 0.5618 0.1109 0.1853; neighbours 1 N at 1.03 Å
H ×4 at 0.1544 0.1062 0.8251; neighbours 1 C at 1.08 Å
H ×4 at 0.0751 0.9113 0.9305; neighbours 1 N at 1.04 Å
H ×4 at 0.3277 0.9147 0.1620; neighbours 1 C at 1.08 Å
H ×4 at 0.8082 0.8655 0.4182; neighbours 1 N at 1.04 Å
H ×4 at 0.4609 0.1756 0.3987; neighbours 1 C at 1.08 Å
H ×4 at 0.7374 0.1544 0.6261; neighbours 1 N at 1.04 Å
H ×4 at 0.9565 0.9529 0.6398; neighbours 1 C at 1.08 Å
C ×4 at 0.2348 0.0793 0.9204; neighbours 1 H at 1.08 Å, 2 N at 1.31–1.36 Å
C ×4 at 0.3223 0.9801 0.0927; neighbours 1 H at 1.08 Å, 2 N at 1.32–1.33 Å
C ×4 at 0.5758 0.1031 0.4337; neighbours 1 H at 1.08 Å, 2 N at 1.31–1.36 Å
C ×4 at 0.8308 0.9926 0.5601; neighbours 1 H at 1.08 Å, 2 N at 1.31–1.33 Å
N ×4 at 0.4413 0.0785 0.1073; neighbours 1 H at 1.03 Å, 1 C at 1.32 Å, 1 N at 1.36 Å
N ×4 at 0.3895 0.1430 0.0004; neighbours 1 C at 1.31 Å, 1 N at 1.36 Å
N ×4 at 0.1902 0.9777 0.9743; neighbours 1 H at 1.04 Å, 2 C at 1.33–1.36 Å
N ×4 at 0.7593 0.9444 0.4491; neighbours 1 H at 1.04 Å, 1 C at 1.31 Å, 1 N at 1.36 Å
N ×4 at 0.5989 0.0117 0.3679; neighbours 1 C at 1.31 Å, 1 N at 1.36 Å
N ×4 at 0.7167 0.0938 0.5530; neighbours 1 H at 1.04 Å, 2 C at 1.33–1.36 Å
Cl ×4 at 0.8100 0.2671 0.7803
Cl ×4 at 0.1484 0.2802 0.6785
Volume 110.8 Å³ per formula unit, formation energy -0.142 eV/atom

---

### LuO3
Space group Im-3 (No. 204), 32 atoms in the conventional cell
Cell: a = 7.411 Å
Lu ×8 at 0.7500 0.2500 0.2500; neighbours 6 O at 2.22 Å
O ×24 at 0.5000 0.4009 0.1805; neighbours 1 O at 1.47 Å, 2 Lu at 2.22 Å
Volume 50.9 Å³ per formula unit, formation energy -1.961 eV/atom
Same arrangement of atoms: IrN3

---

### Cs3LaN18
Space group P-1 (No. 2), 44 atoms in the conventional cell
Cell: a = 9.237 Å, b = 9.323 Å, c = 10.044 Å, α = 99.85 °, β = 110.14 °, γ = 101.89 °
Cs ×2 at 0.7242 0.8999 0.8634; neighbours 18 N at 3.13–4.02 Å
Cs ×2 at 0.7691 0.5353 0.1136; neighbours 20 N at 3.11–4.01 Å
Cs ×2 at 0.8110 0.0882 0.3309; neighbours 17 N at 3.11–4.02 Å
La ×2 at 0.6816 0.3910 0.6215; neighbours 14 N at 2.56–3.47 Å
N ×2 at 0.5230 0.1089 0.4578; neighbours 1 N at 1.17 Å, 1 La at 2.65 Å, 2 Cs at 3.22–3.35 Å
N ×1 at 0.5000 0.0000 0.5000; neighbours 2 N at 1.17 Å, 4 Cs at 3.83–3.90 Å
N ×2 at 0.9493 0.5275 0.5909; neighbours 1 N at 1.18 Å, 1 La at 2.68 Å, 2 Cs at 3.44–3.60 Å
N ×1 at 0.0000 0.5000 0.5000; neighbours 2 N at 1.18 Å, 4 Cs at 3.69–3.84 Å
N ×2 at 0.6346 0.6395 0.5431; neighbours 1 N at 1.20 Å, 2 La at 2.64–2.74 Å, 1 Cs at 3.41 Å
N ×2 at 0.7215 0.7200 0.5036; neighbours 2 N at 1.16–1.20 Å, 2 La at 3.36–3.47 Å, 2 Cs at 3.70–3.93 Å
N ×2 at 0.8039 0.7982 0.4646; neighbours 1 N at 1.16 Å, 3 Cs at 3.22–3.81 Å
N ×2 at 0.8772 0.2280 0.6635; neighbours 1 N at 1.18 Å, 1 La at 2.56 Å, 2 Cs at 3.16–3.30 Å
N ×2 at 0.9459 0.1639 0.7450; neighbours 2 N at 1.17 Å, 4 Cs at 3.14–3.80 Å
N ×2 at 0.0192 0.1035 0.8261; neighbours 1 N at 1.17 Å, 4 Cs at 3.16–3.36 Å
N ×2 at 0.8875 0.5782 0.8641; neighbours 1 N at 1.19 Å, 1 La at 2.57 Å, 3 Cs at 3.11–3.62 Å
N ×2 at 0.0003 0.6814 0.8865; neighbours 2 N at 1.16–1.19 Å, 5 Cs at 3.22–4.02 Å, 1 La at 3.45 Å
N ×2 at 0.1124 0.7812 0.9097; neighbours 1 N at 1.16 Å, 4 Cs at 3.11–3.87 Å
N ×2 at 0.5350 0.5186 0.7814; neighbours 1 N at 1.18 Å, 1 La at 2.71 Å, 3 Cs at 3.25–3.44 Å
N ×2 at 0.4465 0.5836 0.7221; neighbours 2 N at 1.18 Å, 2 Cs at 3.15–3.20 Å, 2 La at 3.31–3.39 Å
N ×2 at 0.3575 0.6487 0.6639; neighbours 1 N at 1.18 Å, 1 La at 2.71 Å, 3 Cs at 3.17–3.40 Å
N ×2 at 0.6116 0.2274 0.7865; neighbours 1 N at 1.18 Å, 1 La at 2.59 Å, 3 Cs at 3.54–4.02 Å
N ×2 at 0.5338 0.2197 0.8584; neighbours 2 N at 1.17 Å, 4 Cs at 3.30–4.01 Å
N ×2 at 0.4583 0.2113 0.9314; neighbours 1 N at 1.17 Å, 4 Cs at 3.25–3.46 Å
Volume 383.3 Å³ per formula unit, formation energy 0.016 eV/atom

---

Relaxed crystal structure (±3 kJ/mol per atom)

### Sr2TmRuO6
Space group P2_1/c (No. 14), 20 atoms in the conventional cell
Cell: a = 5.723 Å, b = 5.743 Å, c = 9.893 Å, β = 125.07 °
Sr ×4 at 0.2431 0.0306 0.2493
Tm ×2 at 0.5000 0.0000 0.0000
Ru ×2 at 0.0000 0.0000 0.5000
O ×4 at 0.7667 0.2977 0.0354
O ×4 at 0.8367 0.7705 0.0365
O ×4 at 0.3032 0.4852 0.2351
Volume 133.1 Å³ per formula unit, formation energy -2634 kJ/mol